## Crystal structures (computed, ±0.05 eV/atom)

### SmGdS3
Space group Pnma (No. 62), 20 atoms in the conventional cell
Cell: a = 7.307 Å, b = 3.941 Å, c = 15.221 Å
Sm ×4 at 0.1404 0.2500 0.7963; neighbours 8 S at 2.76–3.06 Å
Gd ×4 at 0.7665 0.2500 0.4566; neighbours 7 S at 2.75–2.90 Å
S ×4 at 0.1495 0.2500 0.2185; neighbours 4 Sm at 2.76–2.90 Å, 1 Gd at 2.80 Å
S ×4 at 0.0083 0.2500 0.6079; neighbours 3 Gd at 2.75–2.90 Å, 2 Sm at 3.03–3.06 Å
S ×4 at 0.3751 0.2500 0.4339; neighbours 3 Gd at 2.78–2.88 Å, 2 Sm at 2.88 Å
Volume 109.6 Å³ per formula unit, formation energy -2.394 eV/atom

### TlGdS2
Space group R-3m (No. 166), 12 atoms in the conventional cell
Cell: a = 4.027 Å, c = 22.247 Å
Gd ×3 at 0.3333 0.6667 0.6667; neighbours 6 S at 2.77 Å
Tl ×3 at 0.0000 0.0000 0.5000; neighbours 6 S at 3.21 Å
S ×6 at 0.6667 0.3333 0.5993; neighbours 3 Gd at 2.77 Å, 3 Tl at 3.21 Å
Volume 104.1 Å³ per formula unit, formation energy -1.642 eV/atom

### Gd2US5
Space group Pnma (No. 62), 32 atoms in the conventional cell
Cell: a = 11.706 Å, b = 7.932 Å, c = 7.363 Å
Gd ×8 at 0.1782 0.9991 0.0196; neighbours 8 S at 2.80–3.01 Å
U ×4 at 0.0081 0.2500 0.5748; neighbours 8 S at 2.64–3.62 Å
S ×8 at 0.9001 0.4567 0.3368; neighbours 2 U at 2.64–2.71 Å, 2 Gd at 2.80–2.83 Å
S ×4 at 0.1851 0.2500 0.3267; neighbours 1 U at 2.76 Å, 4 Gd at 2.91–3.01 Å
S ×4 at 0.0006 0.2500 0.9592; neighbours 1 U at 2.83 Å, 4 Gd at 2.88–2.91 Å
S ×4 at 0.7832 0.2500 0.6996; neighbours 2 U at 2.79–3.62 Å, 4 Gd at 2.84–2.90 Å
Volume 170.9 Å³ per formula unit, formation energy -2.190 eV/atom

### Gd3Sb4
Space group I-43d (No. 220), 28 atoms in the conventional cell
Cell: a = 9.150 Å
Gd ×12 at 0.5000 0.7500 0.3750; neighbours 8 Sb at 3.13–3.20 Å, 8 Gd at 4.28 Å
Sb ×16 at 0.1702 0.1702 0.1702; neighbours 6 Gd at 3.13–3.20 Å
Volume 191.5 Å³ per formula unit, formation energy -1.009 eV/atom

### GdZrSb
Space group I4/mmm (No. 139), 12 atoms in the conventional cell
Cell: a = 4.267 Å, c = 16.560 Å
Gd ×4 at 0.5000 0.5000 0.1771; neighbours 5 Sb at 3.12–3.19 Å, 4 Zr at 3.63 Å, 8 Gd at 3.86–4.27 Å
Zr ×4 at 0.5000 0.0000 0.0000; neighbours 8 Zr at 3.02–4.27 Å, 4 Sb at 3.04 Å, 4 Gd at 3.63 Å
Sb ×4 at 0.5000 0.5000 0.3696; neighbours 4 Zr at 3.04 Å, 5 Gd at 3.12–3.19 Å
Volume 75.4 Å³ per formula unit, formation energy -0.966 eV/atom

### GdScSi
Space group I4/mmm (No. 139), 12 atoms in the conventional cell
Cell: a = 4.211 Å, c = 15.505 Å
Gd ×4 at 0.5000 0.5000 0.1777; neighbours 5 Si at 3.06–3.09 Å, 4 Sc at 3.47 Å, 8 Gd at 3.73–4.21 Å
Sc ×4 at 0.5000 0.0000 0.0000; neighbours 4 Si at 2.86 Å, 8 Sc at 2.98–4.21 Å, 4 Gd at 3.47 Å
Si ×4 at 0.5000 0.5000 0.3749; neighbours 4 Sc at 2.86 Å, 5 Gd at 3.06–3.09 Å
Volume 68.7 Å³ per formula unit, formation energy -0.703 eV/atom